# Crystal structure (computed, ±5 kJ/mol per atom)

### Mg149Sm
Space group P-6m2 (No. 187), 150 atoms in the conventional cell
Cell: a = 15.917 Å, c = 15.575 Å
Sm ×1 at 0.0000 0.0000 0.5000; neighbours 12 Mg at 3.24 Å
Mg ×3 at 0.6000 0.1999 0.5000; neighbours 12 Mg at 3.16–3.19 Å
Mg ×3 at 0.4016 0.2008 0.5000; neighbours 12 Mg at 3.16–3.21 Å
Mg ×6 at 0.0032 0.2057 0.5000; neighbours 11 Mg at 3.13–3.33 Å, 1 Sm at 3.25 Å
Mg ×6 at 0.0003 0.4006 0.5000; neighbours 12 Mg at 3.13–3.19 Å
Mg ×3 at 0.2017 0.4033 0.5000; neighbours 12 Mg at 3.14–3.20 Å
Mg ×3 at 0.3998 0.6002 0.5000; neighbours 12 Mg at 3.14–3.19 Å
Mg ×6 at 0.8684 0.1316 0.6645; neighbours 12 Mg at 3.14–3.23 Å
Mg ×2 at 0.6667 0.3333 0.6664; neighbours 12 Mg at 3.18–3.19 Å
Mg ×12 at 0.6671 0.1329 0.6666; neighbours 12 Mg at 3.17–3.21 Å
Mg ×6 at 0.4667 0.5333 0.6673; neighbours 12 Mg at 3.15–3.19 Å
Mg ×6 at 0.2672 0.5343 0.6675; neighbours 12 Mg at 3.16–3.19 Å
Mg ×12 at 0.2681 0.3358 0.6678; neighbours 12 Mg at 3.15–3.21 Å
Mg ×6 at 0.0681 0.1362 0.6697; neighbours 11 Mg at 3.14–3.25 Å, 1 Sm at 3.24 Å
Mg ×6 at 0.3997 0.1999 0.8331; neighbours 12 Mg at 3.17–3.23 Å
Mg ×6 at 0.6001 0.2001 0.8330; neighbours 12 Mg at 3.18 Å
Mg ×12 at 0.7995 0.0001 0.8337; neighbours 12 Mg at 3.14–3.20 Å
Mg ×12 at 0.5997 0.0002 0.8338; neighbours 12 Mg at 3.16–3.19 Å
Mg ×6 at 0.4000 0.6000 0.8338; neighbours 12 Mg at 3.17 Å
Mg ×6 at 0.2002 0.4003 0.8341; neighbours 12 Mg at 3.17–3.19 Å
Mg ×2 at 0.0000 0.0000 0.8346; neighbours 12 Mg at 3.17–3.19 Å
Mg ×3 at 0.8666 0.1334 0.0000; neighbours 12 Mg at 3.18 Å
Mg ×3 at 0.0668 0.1336 0.0000; neighbours 12 Mg at 3.17–3.19 Å
Mg ×6 at 0.4670 0.1339 0.0000; neighbours 12 Mg at 3.17–3.19 Å
Mg ×1 at 0.6667 0.3333 0.0000; neighbours 12 Mg at 3.18 Å
Mg ×6 at 0.2669 0.3334 0.0000; neighbours 12 Mg at 3.17–3.19 Å
Mg ×3 at 0.4668 0.5332 0.0000; neighbours 12 Mg at 3.17–3.19 Å
Mg ×3 at 0.2667 0.5335 0.0000; neighbours 12 Mg at 3.17–3.19 Å
Volume 3417.3 Å³ per formula unit, formation energy 4 kJ/mol
Same arrangement of atoms: Mg149Pt, Mg149Mn, Mg149Pb, Mg149Pr

* * *

# Crystal structures

### Mg3Sm
Space group P6_3/mmc (No. 194), 8 atoms in the conventional cell
Cell: a = 6.707 Å, c = 5.188 Å
Sm ×2 at 0.6667 0.3333 0.2500
Mg ×6 at 0.1624 0.3248 0.2500
Volume 101.1 Å³ per formula unit, formation energy -38 kJ/mol
Same arrangement of atoms: AcPm3, Mg3Tm, TaOs3

### MgSmTl
Space group P-62m (No. 189), 9 atoms in the conventional cell
Cell: a = 7.595 Å, c = 4.631 Å
Sm ×3 at 0.4243 0.4243 0.5000
Mg ×3 at 0.0000 0.2441 0.0000
Tl ×2 at 0.6667 0.3333 0.0000
Tl ×1 at 0.0000 0.0000 0.5000
Volume 77.1 Å³ per formula unit, formation energy -145 kJ/mol
Same arrangement of atoms: ScAgGe, YCuAl, VFeAs, LiTmGe

### MgSm2Tl
Space group Fm-3m (No. 225), 16 atoms in the conventional cell
Cell: a = 7.612 Å
Sm ×8 at 0.7500 0.2500 0.7500
Mg ×4 at 0.5000 0.5000 0.5000
Tl ×4 at 0.0000 0.0000 0.0000
Volume 110.3 Å³ per formula unit, formation energy -137 kJ/mol
Same arrangement of atoms: LiSr2Cd, Gd2CdIn, Sc2ZnGa, LiGd2Ru

### Mg2SmTm
Space group Fm-3m (No. 225), 16 atoms in the conventional cell
Cell: a = 7.558 Å
Sm ×4 at 0.0000 0.5000 0.0000
Tm ×4 at 0.5000 0.5000 0.0000
Mg ×8 at 0.2500 0.2500 0.2500
Volume 108.0 Å³ per formula unit, formation energy -38 kJ/mol
Same arrangement of atoms: Li2AgPb, LaYHg2, Be2MnOs, NdDyTl2